## Polymorphs of K2HNS2O6 (calculated, from a machine-learned potential, ±8 kJ/mol)

1) P1, 171.8 Å³ per formula unit, energy above the lowest 25.4 kJ/mol; a = 7.106 Å, b = 7.115 Å, c = 7.368 Å, α = 86.3 °, β = 88.7 °, γ = 67.6 °
   K: 7 to 8 O at 2.58–3.42 Å, 0 to 2 N at 3.28–3.59 Å
   H: 1 N at 1.02 Å
   S: 3 O at 1.44 Å, 1 N at 1.67–1.69 Å
   N: 1 H at 1.02 Å, 2 S at 1.67–1.69 Å, 1 to 2 K at 3.28–3.59 Å
   O: 1 S at 1.44 Å, 1 to 3 K at 2.58–3.42 Å

2) Cc, 162.6 Å³ per formula unit, energy above the lowest 0.0 kJ/mol; a = 12.318 Å, b = 7.406 Å, c = 7.129 Å, β = 91.4 °
   K: 9 O at 2.66–3.32 Å
   H: 1 N at 1.02 Å
   S: 3 O at 1.44 Å, 1 N at 1.66 Å
   N: 1 H at 1.02 Å, 2 S at 1.66 Å
   O: 1 S at 1.44 Å, 3 K at 2.66–3.32 Å

* * *

## Polymorphs of K2Hg3Ge2S8 (±10 kJ/mol)

1) Aea2, 377.6 Å³ per formula unit, relative energy 0.0 kJ/mol
   K: 8 S at 3.17–3.67 Å
   Hg: 4 S at 2.35–3.16 Å
   Ge: 4 S at 2.17–2.24 Å
   S: 1 Ge at 2.17–2.24 Å, 1 to 2 Hg at 2.35–3.16 Å, 2 K at 3.17–3.67 Å

2) C2, 379.9 Å³ per formula unit, relative energy 1.1 kJ/mol
   K: 8 S at 3.17–3.72 Å
   Hg: 4 S at 2.35–3.13 Å
   Ge: 4 S at 2.17–2.24 Å
   S: 1 Ge at 2.17–2.24 Å, 1 to 2 Hg at 2.35–3.13 Å, 2 K at 3.17–3.72 Å

* * *

## Polymorphs of K2In12Se19 (±20 kJ/mol)

a) P1, 964.5 Å³ per formula unit, energy above the lowest 4.8 kJ/mol; a = 9.855 Å, b = 9.878 Å, c = 9.911 Å, α = 89.1 °, β = 89.4 °, γ = 88.7 °
   K: 6 Se at 3.33–3.53 Å
   In: 4 to 5 Se at 2.51–3.64 Å
   Se: 2 to 4 In at 2.51–3.64 Å, 0 to 1 K at 3.33–3.53 Å
b) R-3, 961.9 Å³ per formula unit, energy above the lowest 0.0 kJ/mol; a = 13.807 Å, c = 34.961 Å
   K: 6 Se at 3.26–3.55 Å
   In: 4 to 5 Se at 2.51–3.59 Å
   Se: 2 to 4 In at 2.51–3.59 Å, 0 to 1 K at 3.26–3.55 Å